Crystal structure (calculated, ±0.7 kcal/mol per atom)

Ba2LaCl7
Space group P2_1/c (No. 14), 40 atoms in the conventional cell
Cell: a = 7.500 Å, b = 14.537 Å, c = 10.300 Å, β = 94.72 °
Ba ×4 at 0.2544 0.5824 0.3603; neighbours 9 Cl at 3.07–3.69 Å
Ba ×4 at 0.2402 0.9211 0.3795; neighbours 8 Cl at 2.98–3.66 Å
La ×4 at 0.2345 0.2444 0.4270; neighbours 8 Cl at 2.85–3.07 Å
Cl ×4 at 0.8603 0.2005 0.3993; neighbours 1 La at 2.87 Å, 2 Ba at 3.03–3.23 Å
Cl ×4 at 0.9969 0.4151 0.3799; neighbours 1 La at 3.07 Å, 3 Ba at 3.09–3.40 Å
Cl ×4 at 0.4725 0.4011 0.3896; neighbours 1 La at 2.94 Å, 3 Ba at 3.10–3.66 Å
Cl ×4 at 0.8288 0.9251 0.4196; neighbours 1 La at 2.99 Å, 3 Ba at 3.12–3.69 Å
Cl ×4 at 0.4667 0.0925 0.3573; neighbours 1 La at 2.94 Å, 3 Ba at 3.03–3.35 Å
Cl ×4 at 0.8878 0.6864 0.3355; neighbours 2 La at 2.87–2.91 Å, 1 Ba at 3.13 Å
Cl ×4 at 0.4806 0.7585 0.3718; neighbours 1 La at 2.85 Å, 2 Ba at 2.98–3.07 Å
Volume 279.8 Å³ per formula unit, formation energy -658 kcal/mol